## Relaxed crystal structures (computed, machine-learned potential, ±1.2 kcal/mol per atom)

Yb3AuIn3Ge2
Space group P-62m (No. 189), 9 atoms in the conventional cell
Cell: a = 7.289 Å, c = 4.384 Å
Yb ×3 at 0.4185 0.0000 0.5000; neighbours 1 Au at 3.05 Å, 4 Ge at 3.10 Å, 6 In at 3.27–3.44 Å, 6 Yb at 3.79–4.38 Å
In ×3 at 0.7520 0.0000 0.0000; neighbours 2 Ge at 2.79 Å, 2 Au at 2.84 Å, 2 In at 3.13 Å, 6 Yb at 3.27–3.44 Å
Ge ×2 at 0.3333 0.6667 0.0000; neighbours 3 In at 2.79 Å, 6 Yb at 3.10 Å
Au ×1 at 0.0000 0.0000 0.5000; neighbours 6 In at 2.84 Å, 3 Yb at 3.05 Å
Volume 201.7 Å³ per formula unit, formation energy -140 kcal/mol

K4Au7Ge2
Space group R-3m (No. 166), 39 atoms in the conventional cell
Cell: a = 6.440 Å, c = 27.882 Å
K ×6 at 0.0000 0.0000 0.6837; neighbours 12 Au at 3.45–3.75 Å, 4 K at 3.54–3.84 Å, 1 Ge at 3.87 Å
K ×6 at 0.0000 0.0000 0.8105; neighbours 9 Au at 3.44–3.69 Å, 4 K at 3.54–3.93 Å, 3 Ge at 3.77 Å
Ge ×6 at 0.6667 0.3333 0.8782; neighbours 3 Au at 2.42 Å, 1 Ge at 2.50 Å, 4 K at 3.77–3.87 Å
Au ×3 at 0.0000 0.0000 0.0000; neighbours 6 Au at 2.75 Å, 6 K at 3.75 Å
Au ×18 at 0.4760 0.9519 0.7469; neighbours 1 Ge at 2.42 Å, 3 Au at 2.75 Å, 6 K at 3.44–3.69 Å
Volume 333.8 Å³ per formula unit, formation energy -60 kcal/mol

LaAuGe
Space group P6_3mc (No. 186), 6 atoms in the conventional cell
Cell: a = 4.457 Å, c = 8.052 Å
La ×2 at 0.0000 0.0000 0.0081; neighbours 6 Ge at 3.14–3.40 Å, 6 Au at 3.20–3.33 Å, 8 La at 4.03–4.46 Å
Ge ×2 at 0.3333 0.6667 0.7839; neighbours 3 Au at 2.59 Å, 6 La at 3.14–3.40 Å
Au ×2 at 0.6667 0.3333 0.7450; neighbours 3 Ge at 2.59 Å, 6 La at 3.20–3.33 Å
Volume 69.2 Å³ per formula unit, formation energy -63 kcal/mol

LiAu2Ge
Space group Fm-3m (No. 225), 16 atoms in the conventional cell
Cell: a = 6.296 Å
Li ×4 at 0.5000 0.0000 0.5000; neighbours 8 Au at 2.73 Å
Ge ×4 at 0.5000 0.0000 0.0000; neighbours 8 Au at 2.73 Å
Au ×8 at 0.7500 0.7500 0.7500; neighbours 4 Ge at 2.73 Å, 4 Li at 2.73 Å, 6 Au at 3.15 Å
Volume 62.4 Å³ per formula unit, formation energy -19 kcal/mol